Relaxed crystal structures (computed, machine-learned potential, ±0.03 eV per atom)

### CuFeP2O8
Space group P1 (No. 1), 36 atoms in the conventional cell
Cell: a = 8.179 Å, b = 8.209 Å, c = 8.429 Å, α = 117.12 °, β = 93.23 °, γ = 118.06 °
Fe ×1 at 0.3595 0.2928 0.6509; neighbours 6 O at 1.82–2.10 Å
Fe ×1 at 0.1381 0.7075 0.8471; neighbours 6 O at 1.80–2.14 Å
Fe ×1 at 0.6396 0.7104 0.3565; neighbours 6 O at 1.88–2.10 Å
Cu ×1 at 0.0022 0.0066 0.0125; neighbours 6 O at 1.99–2.47 Å
Cu ×1 at 0.8572 0.2829 0.1438; neighbours 6 O at 1.89–2.06 Å
Cu ×1 at 0.4968 0.9948 0.4931; neighbours 6 O at 1.99–2.42 Å
P ×1 at 0.7556 0.5262 0.9703; neighbours 4 O at 1.49–1.57 Å
P ×1 at 0.0584 0.7811 0.5259; neighbours 4 O at 1.50–1.58 Å
P ×1 at 0.4570 0.2048 0.2504; neighbours 4 O at 1.51–1.56 Å
P ×1 at 0.5438 0.7973 0.7534; neighbours 4 O at 1.52–1.55 Å
P ×1 at 0.9472 0.2105 0.4638; neighbours 4 O at 1.51–1.54 Å
P ×1 at 0.2429 0.4847 0.0352; neighbours 4 O at 1.51–1.54 Å
O ×1 at 0.8964 0.8139 0.4949; neighbours 1 P at 1.50 Å, 1 Fe at 1.91 Å
O ×1 at 0.4982 0.4297 0.3186; neighbours 1 P at 1.51 Å, 1 Fe at 1.88 Å
O ×1 at 0.6966 0.6466 0.1232; neighbours 1 P at 1.49 Å, 1 Fe at 1.94 Å
O ×1 at 0.9128 0.6992 0.9387; neighbours 1 P at 1.55 Å, 1 Cu at 2.02 Å, 1 Fe at 2.02 Å
O ×1 at 0.8147 0.3894 0.9961; neighbours 1 P at 1.50 Å, 1 Cu at 1.91 Å
O ×1 at 0.5859 0.3387 0.7728; neighbours 1 P at 1.57 Å, 1 Fe at 1.84 Å, 1 Cu at 2.42 Å
O ×1 at 0.0604 0.8050 0.7232; neighbours 1 P at 1.58 Å, 1 Fe at 1.82 Å, 1 Cu at 2.47 Å
O ×1 at 0.2636 0.9731 0.5659; neighbours 1 P at 1.54 Å, 1 Cu at 1.99 Å, 1 Fe at 2.07 Å
O ×1 at 0.3839 0.8226 0.8217; neighbours 1 P at 1.52 Å, 1 Fe at 1.85 Å
O ×1 at 0.4420 0.1659 0.4152; neighbours 1 P at 1.56 Å, 1 Cu at 2.00 Å, 1 Fe at 2.10 Å
O ×1 at 0.7433 0.9663 0.9196; neighbours 1 P at 1.55 Å, 2 Cu at 2.03–2.06 Å
O ×1 at 0.9853 0.4285 0.6151; neighbours 1 P at 1.51 Å, 1 Fe at 1.89 Å
O ×1 at 0.0305 0.5730 0.3707; neighbours 1 P at 1.50 Å, 1 Cu at 1.92 Å
O ×1 at 0.2542 0.0337 0.0855; neighbours 1 P at 1.56 Å, 1 Cu at 1.99 Å, 1 Fe at 2.14 Å
O ×1 at 0.5544 0.8360 0.5910; neighbours 1 P at 1.54 Å, 1 Cu at 2.03 Å, 1 Fe at 2.10 Å
O ×1 at 0.6144 0.1736 0.1871; neighbours 1 P at 1.51 Å, 1 Cu at 1.89 Å
O ×1 at 0.7467 0.0314 0.4442; neighbours 1 P at 1.54 Å, 1 Cu at 2.02 Å, 1 Fe at 2.06 Å
O ×1 at 0.9469 0.1810 0.2712; neighbours 1 P at 1.53 Å, 2 Cu at 1.92–2.21 Å
O ×1 at 0.4017 0.6687 0.2286; neighbours 1 P at 1.52 Å, 1 Fe at 1.97 Å, 1 Cu at 2.27 Å
O ×1 at 0.1678 0.6008 0.9832; neighbours 1 P at 1.54 Å, 1 Fe at 1.80 Å
O ×1 at 0.0791 0.2998 0.0494; neighbours 1 P at 1.54 Å, 2 Cu at 1.99–2.04 Å
O ×1 at 0.3105 0.3709 0.8839; neighbours 1 P at 1.51 Å, 1 Fe at 1.90 Å
O ×1 at 0.5000 0.5699 0.6833; neighbours 1 P at 1.52 Å, 1 Fe at 1.87 Å
O ×1 at 0.1122 0.1828 0.5141; neighbours 1 P at 1.54 Å, 1 Fe at 1.82 Å
Volume 139.1 Å³ per formula unit, formation energy -22.23 eV per formula unit

### CuFe5P6O24
Space group R3 (No. 146), 108 atoms in the conventional cell
Cell: a = 8.496 Å, c = 19.931 Å
Fe ×3 at 0.6667 0.3333 0.3334; neighbours 6 O at 2.05 Å
Fe ×3 at 0.6667 0.3333 0.9798; neighbours 6 O at 1.89–2.09 Å
Fe ×3 at 0.6667 0.3333 0.8339; neighbours 6 O at 2.04 Å
Fe ×3 at 0.6667 0.3333 0.1882; neighbours 6 O at 1.89–2.08 Å
Fe ×3 at 0.6667 0.3333 0.6872; neighbours 6 O at 1.88–2.09 Å
Cu ×3 at 0.6667 0.3333 0.4766; neighbours 6 O at 1.89–2.02 Å
P ×9 at 0.0376 0.3720 0.9155; neighbours 4 O at 1.50–1.56 Å
P ×9 at 0.0006 0.7015 0.7512; neighbours 4 O at 1.50–1.56 Å
O ×9 at 0.8547 0.3161 0.6446; neighbours 1 P at 1.50 Å, 1 Fe at 1.88 Å
O ×9 at 0.0155 0.1807 0.9285; neighbours 1 P at 1.56 Å, 2 Fe at 2.05–2.08 Å
O ×9 at 0.1369 0.4634 0.8521; neighbours 1 P at 1.50 Å, 1 Cu at 1.89 Å
O ×9 at 0.8419 0.3401 0.9051; neighbours 1 P at 1.56 Å, 2 Fe at 2.04–2.09 Å
O ×9 at 0.0107 0.8058 0.8134; neighbours 1 P at 1.50 Å, 1 Fe at 1.89 Å
O ×9 at 0.1689 0.6778 0.7392; neighbours 1 P at 1.56 Å, 1 Cu at 2.02 Å, 1 Fe at 2.05 Å
O ×9 at 0.8347 0.5088 0.7619; neighbours 1 P at 1.55 Å, 2 Fe at 2.05–2.09 Å
O ×9 at 0.8709 0.5279 0.0220; neighbours 1 P at 1.51 Å, 1 Fe at 1.89 Å
Volume 415.3 Å³ per formula unit, formation energy -74.29 eV per formula unit
Same arrangement of atoms: CrFe5P6O24, Fe5SnP6O24, Ni5VP6O24, Fe5NbP6O24

### CuFePO5
Space group Pnma (No. 62), 32 atoms in the conventional cell
Cell: a = 7.482 Å, b = 6.395 Å, c = 7.128 Å
Fe ×4 at 0.6729 0.7500 0.2862; neighbours 6 O at 1.89–2.23 Å
Cu ×4 at 0.5000 0.5000 0.0000; neighbours 6 O at 1.97–2.35 Å
P ×4 at 0.8897 0.7500 0.8680; neighbours 4 O at 1.51–1.54 Å
O ×4 at 0.9130 0.7500 0.3667; neighbours 2 Fe at 1.89–2.23 Å, 2 Cu at 1.97 Å
O ×4 at 0.7309 0.7500 0.0017; neighbours 1 P at 1.52 Å, 1 Fe at 2.07 Å, 2 Cu at 2.35 Å
O ×4 at 0.5669 0.7500 0.5303; neighbours 1 P at 1.51 Å, 1 Fe at 1.91 Å
O ×8 at 0.8752 0.5565 0.7393; neighbours 1 P at 1.54 Å, 1 Cu at 1.98 Å, 1 Fe at 2.02 Å
Volume 85.3 Å³ per formula unit, formation energy -15.26 eV per formula unit

### Cu2Fe3SbP6O24
Space group P1 (No. 1), 36 atoms in the conventional cell
Cell: a = 8.295 Å, b = 8.331 Å, c = 8.516 Å, α = 92.05 °, β = 118.33 °, γ = 118.50 °
Fe ×1 at 0.2921 0.8591 0.1507; neighbours 6 O at 1.90–2.12 Å
Fe ×1 at 0.7094 0.6409 0.3498; neighbours 6 O at 1.92–2.13 Å
Fe ×1 at 0.2886 0.3595 0.6476; neighbours 6 O at 1.90–2.11 Å
Cu ×1 at 0.0054 0.9922 0.0017; neighbours 6 O at 1.98–2.37 Å
Cu ×1 at 0.9990 0.4993 0.4991; neighbours 6 O at 2.01–2.32 Å
Sb ×1 at 0.7129 0.1406 0.8531; neighbours 6 O at 1.90–2.01 Å
P ×1 at 0.7922 0.5476 0.7453; neighbours 4 O at 1.50–1.56 Å
P ×1 at 0.4788 0.2490 0.0369; neighbours 4 O at 1.49–1.56 Å
P ×1 at 0.2061 0.9437 0.4644; neighbours 4 O at 1.50–1.56 Å
P ×1 at 0.7891 0.0559 0.5305; neighbours 4 O at 1.50–1.58 Å
P ×1 at 0.5175 0.7510 0.9658; neighbours 4 O at 1.50–1.62 Å
P ×1 at 0.2036 0.4600 0.2507; neighbours 4 O at 1.50–1.60 Å
O ×1 at 0.4192 0.4903 0.3051; neighbours 1 P at 1.50 Å, 1 Fe at 1.93 Å
O ×1 at 0.8068 0.8916 0.4855; neighbours 1 P at 1.50 Å, 1 Fe at 1.92 Å
O ×1 at 0.9672 0.7404 0.9121; neighbours 1 P at 1.54 Å, 1 Cu at 2.03 Å, 1 Fe at 2.12 Å
O ×1 at 0.6501 0.6948 0.1152; neighbours 1 P at 1.50 Å, 1 Fe at 1.94 Å
O ×1 at 0.8171 0.3853 0.8144; neighbours 1 P at 1.56 Å, 1 Sb at 1.91 Å
O ×1 at 0.8332 0.5539 0.5877; neighbours 1 P at 1.53 Å, 1 Cu at 2.06 Å, 1 Fe at 2.13 Å
O ×1 at 0.2984 0.0822 0.0516; neighbours 1 P at 1.55 Å, 1 Cu at 1.98 Å, 1 Fe at 2.06 Å
O ×1 at 0.6656 0.4020 0.2308; neighbours 1 P at 1.51 Å, 1 Fe at 1.98 Å, 1 Cu at 2.29 Å
O ×1 at 0.5711 0.0247 0.3903; neighbours 1 P at 1.50 Å, 1 Fe at 1.92 Å
O ×1 at 0.0320 0.7433 0.4464; neighbours 1 P at 1.54 Å, 1 Cu at 2.01 Å, 1 Fe at 2.06 Å
O ×1 at 0.8310 0.0702 0.7337; neighbours 1 P at 1.58 Å, 1 Sb at 1.95 Å, 1 Cu at 2.37 Å
O ×1 at 0.4200 0.8326 0.0246; neighbours 1 P at 1.50 Å, 1 Fe at 1.90 Å
O ×1 at 0.5927 0.1730 0.9848; neighbours 1 P at 1.56 Å, 1 Sb at 1.90 Å
O ×1 at 0.1775 0.9395 0.2742; neighbours 1 P at 1.52 Å, 1 Fe at 1.99 Å, 1 Cu at 2.27 Å
O ×1 at 0.9703 0.2564 0.5557; neighbours 1 P at 1.54 Å, 1 Cu at 2.03 Å, 1 Fe at 2.04 Å
O ×1 at 0.4283 0.9720 0.6181; neighbours 1 P at 1.56 Å, 1 Sb at 1.92 Å
O ×1 at 0.3370 0.5990 0.7703; neighbours 1 P at 1.51 Å, 1 Fe at 1.98 Å, 1 Cu at 2.32 Å
O ×1 at 0.7012 0.9178 0.9401; neighbours 1 P at 1.62 Å, 1 Sb at 2.00 Å, 1 Cu at 2.06 Å
O ×1 at 0.1628 0.4410 0.4088; neighbours 1 P at 1.53 Å, 1 Cu at 2.07 Å, 1 Fe at 2.11 Å
O ×1 at 0.1710 0.6108 0.1788; neighbours 1 P at 1.50 Å, 1 Fe at 1.90 Å
O ×1 at 0.3676 0.3167 0.8869; neighbours 1 P at 1.49 Å, 1 Fe at 1.93 Å
O ×1 at 0.0203 0.2551 0.0816; neighbours 1 P at 1.60 Å, 1 Sb at 2.01 Å, 1 Cu at 2.20 Å
O ×1 at 0.1973 0.1067 0.5303; neighbours 1 P at 1.50 Å, 1 Fe at 1.90 Å
O ×1 at 0.5675 0.5019 0.6772; neighbours 1 P at 1.50 Å, 1 Fe at 1.90 Å
Volume 428.3 Å³ per formula unit, formation energy -74.45 eV per formula unit